Relaxed crystal structures (computed, from a machine-learned potential, ±0.03 eV per atom)

Ho6Se11
Space group P1 (No. 1), 68 atoms in the conventional cell
Cell: a = 11.409 Å, b = 11.444 Å, c = 11.946 Å, α = 89.94 °, β = 89.74 °, γ = 88.96 °
Ho: neighbours 7 to 9 Se at 2.82–3.69 Å
Se: neighbours 4 to 5 Ho at 2.82–3.69 Å, 0 to 2 Se at 2.40–2.88 Å
Volume 389.9 Å³ per formula unit, formation energy −33.06 eV per formula unit

HoSe2
Space group P4/nmm (No. 129), 6 atoms in the conventional cell, origin choice 2
Cell: a = 4.024 Å, c = 8.164 Å
Ho ×2 at 0.2500 0.2500 0.7261; neighbours 9 Se at 2.92–3.01 Å
Se ×2 at 0.2500 0.2500 0.3687; neighbours 5 Ho at 2.92–2.95 Å
Se ×2 at 0.2500 0.7500 0.0000; neighbours 4 Se at 2.85 Å, 4 Ho at 3.01 Å
Volume 66.1 Å³ per formula unit, formation energy −5.44 eV per formula unit
Same arrangement of atoms: ScSe2, LuSe2, YSe2, TbSe2

HoSe
Space group Fm-3m (No. 225), 8 atoms in the conventional cell
Cell: a = 5.679 Å
Ho ×4 at 0.0000 0.5000 0.5000; neighbours 6 Se at 2.84 Å
Se ×4 at 0.5000 0.5000 0.5000; neighbours 6 Ho at 2.84 Å
Volume 45.8 Å³ per formula unit, formation energy −4.05 eV per formula unit
Same arrangement of atoms: NiN, NbN, TlCl, TbN

YbHo2Se4
Space group P2/m (No. 10), 7 atoms in the conventional cell
Cell: a = 6.987 Å, b = 4.100 Å, c = 7.103 Å, β = 108.18 °
Yb ×1 at 0.0000 0.0000 0.0000; neighbours 6 Se at 2.91–2.96 Å
Ho ×1 at 0.5000 0.0000 0.5000; neighbours 6 Se at 2.80–2.87 Å
Ho ×1 at 0.0000 0.5000 0.5000; neighbours 6 Se at 2.83–2.86 Å
Se ×2 at 0.2581 0.5000 0.2572; neighbours 3 Ho at 2.86 Å, 2 Yb at 2.96 Å
Se ×2 at 0.7583 0.0000 0.2680; neighbours 3 Ho at 2.80–2.83 Å, 1 Yb at 2.91 Å
Volume 193.4 Å³ per formula unit, formation energy −15.16 eV per formula unit